# Polymorphs of Mg6TiV (computed, ±1.2 kcal/mol)

1) Amm2, 162.8 Å³ per formula unit, relative energy 0.0 kcal/mol; a = 4.865 Å, b = 6.100 Å, c = 10.970 Å
   Mg (0.500, 0.742, 0.080): 8 Mg at 2.95–3.16 Å, 2 V at 2.98–3.30 Å, 2 Ti at 3.07 Å
   Mg (0.500, 0.000, 0.329): 10 Mg at 3.00–3.16 Å, 2 V at 3.05 Å
   Mg (0.000, 0.259, 0.421): 8 Mg at 2.94–3.19 Å, 2 Ti at 2.97–3.31 Å, 2 V at 3.07 Å
   Mg (0.000, 0.000, 0.168): 10 Mg at 3.00–3.19 Å, 2 Ti at 3.06 Å
   Ti (0.000, 0.500, 0.186): 2 V at 2.82 Å, 10 Mg at 2.97–3.31 Å
   V (0.500, 0.500, 0.315): 2 Ti at 2.82 Å, 10 Mg at 2.98–3.30 Å
2) Amm2, 164.4 Å³ per formula unit, relative energy 6.3 kcal/mol; a = 4.967 Å, b = 6.095 Å, c = 10.859 Å
   Mg (0.500, 0.251, 0.420): 8 Mg at 3.03–3.10 Å, 2 V at 3.10–3.12 Å, 2 Ti at 3.11–3.12 Å
   Mg (0.000, 0.751, 0.087): 8 Mg at 2.98–3.25 Å, 2 V at 3.04 Å, 2 Ti at 3.05 Å
   Mg (0.000, 0.000, 0.323): 10 Mg at 2.98–3.25 Å, 2 V at 2.99 Å
   Mg (0.000, 0.500, 0.325): 10 Mg at 3.00–3.23 Å, 2 Ti at 3.01 Å
   Ti (0.500, 0.500, 0.169): 10 Mg at 3.01–3.12 Å, 2 V at 3.05 Å
   V (0.500, 0.000, 0.169): 10 Mg at 2.99–3.12 Å, 2 Ti at 3.05 Å


# Polymorphs of Mg6TiW (±5 kJ/mol)

a) Amm2, 157.7 Å³ per formula unit, energy above the lowest 0.0 kJ/mol
   Mg: 8 Mg at 2.86–3.18 Å, 2 Ti at 2.88–3.37 Å, 2 W at 3.08 Å
   Mg: 10 Mg at 2.95–3.18 Å, 2 Ti at 3.00 Å
   Mg: 8 Mg at 2.90–3.16 Å, 2 W at 2.92–3.33 Å, 2 Ti at 3.11 Å
   Mg: 10 Mg at 2.95–3.16 Å, 2 W at 2.99 Å
   Ti: 2 W at 2.69 Å, 10 Mg at 2.88–3.37 Å
   W: 2 Ti at 2.69 Å, 10 Mg at 2.92–3.33 Å

b) Amm2, 157.2 Å³ per formula unit, energy above the lowest 55.2 kJ/mol
   Mg: 8 Mg at 2.90–3.10 Å, 2 Ti at 3.08–3.12 Å, 2 W at 3.10 Å
   Mg: 8 Mg at 2.82–3.31 Å, 2 W at 3.01 Å, 2 Ti at 3.04 Å
   Mg: 10 Mg at 2.91–3.23 Å, 2 Ti at 2.96 Å
   Mg: 10 Mg at 2.89–3.31 Å, 2 W at 2.92 Å
   Ti: 2 W at 2.90 Å, 10 Mg at 2.96–3.12 Å
   W: 2 Ti at 2.90 Å, 10 Mg at 2.92–3.10 Å